## Polymorphs of MgTiO3 (computed, machine-learned potential, ±7 meV/atom)

A) Pnma, 48.6 Å³ per formula unit, energy above the lowest 83 meV/atom
   Mg: 6 O at 2.03–2.44 Å
   Ti: 6 O at 1.93–1.97 Å
   O: 2 Ti at 1.97 Å, 2 Mg at 2.03–2.14 Å
   O: 2 Ti at 1.93 Å, 2 Mg at 2.07–2.44 Å

B) I4mm, 70.3 Å³ per formula unit, energy above the lowest 100 meV/atom
   Mg: 5 O at 1.92–2.02 Å
   Ti: 5 O at 1.68–1.98 Å
   O: 2 Ti at 1.98 Å, 2 Mg at 2.02 Å
   O: 1 Ti at 1.68 Å, 1 Mg at 1.92 Å

C) R-3, 50.6 Å³ per formula unit, energy above the lowest 0 meV/atom
   Mg: 6 O at 2.04–2.15 Å
   Ti: 6 O at 1.86–2.09 Å
   O: 2 Ti at 1.86–2.09 Å, 2 Mg at 2.04–2.15 Å

* * *

## Mg6TiXO8, X = V, Fe, Co and Zn, space group P4/mmm (No. 123) (±0.03 eV per atom)

| compound | a (Å) | c (Å) | X–O distance (Å) | formation energy from the elements (eV per formula unit) |
| --- | --- | --- | --- | --- |
| Mg6TiVO8 | 4.241 | 8.493 | 2.10 | -45.58 |
| Mg6TiFeO8 | 4.236 | 8.489 | 2.12 | -44.30 |
| Mg6TiCoO8 | 4.227 | 8.450 | 2.11 | -44.40 |
| Mg6TiZnO8 | 4.234 | 8.475 | 2.07 | -45.01 |

* * *

## Crystal structures (±3 kJ/mol per atom)

MgTi4O8
Space group F-43m (No. 216), 52 atoms in the conventional cell
Cell: a = 8.403 Å
Mg ×4 at 0.7500 0.7500 0.2500; neighbours 4 O at 1.99 Å
Ti ×16 at 0.1285 0.6285 0.3715; neighbours 6 O at 1.95–2.04 Å, 3 Ti at 2.89 Å
O ×16 at 0.6398 0.1398 0.1398; neighbours 3 Ti at 1.95 Å
O ×16 at 0.8866 0.8866 0.1134; neighbours 1 Mg at 1.99 Å, 3 Ti at 2.04 Å
Volume 148.3 Å³ per formula unit, formation energy -3951 kJ/mol

MgTi3O6
Space group P1 (No. 1), 10 atoms in the conventional cell
Cell: a = 4.973 Å, b = 5.343 Å, c = 5.670 Å, α = 85.20 °, β = 80.87 °, γ = 73.84 °
Mg ×1 at 0.1306 0.0475 0.2153; neighbours 5 O at 1.98–2.08 Å
Ti ×1 at 0.5462 0.4435 0.9973; neighbours 4 O at 1.77–1.87 Å
Ti ×1 at 0.4993 0.0013 0.6500; neighbours 4 O at 1.86–2.03 Å
Ti ×1 at 0.9540 0.5554 0.4135; neighbours 5 O at 1.91–2.12 Å
O ×1 at 0.2611 0.6690 0.1593; neighbours 2 Ti at 1.77–2.11 Å, 1 Mg at 1.98 Å
O ×1 at 0.8192 0.9256 0.4196; neighbours 2 Ti at 1.86–1.91 Å, 1 Mg at 2.01 Å
O ×1 at 0.4432 0.1391 0.9622; neighbours 2 Ti at 1.87–1.92 Å, 1 Mg at 2.08 Å
O ×1 at 0.6212 0.6080 0.7050; neighbours 3 Ti at 1.84–2.12 Å
O ×1 at 0.2117 0.2227 0.4900; neighbours 2 Ti at 1.89–1.94 Å, 1 Mg at 2.03 Å
O ×1 at 0.8467 0.3879 0.1546; neighbours 2 Ti at 1.80–1.99 Å, 1 Mg at 2.01 Å
Volume 142.7 Å³ per formula unit, formation energy -2839 kJ/mol

MgTiO3
Space group Pnma (No. 62), 20 atoms in the conventional cell
Cell: a = 5.252 Å, b = 7.374 Å, c = 5.024 Å
Mg ×4 at 0.0578 0.2500 0.4883; neighbours 6 O at 2.03–2.44 Å
Ti ×4 at 0.0000 0.0000 0.0000; neighbours 6 O at 1.93–1.97 Å
O ×4 at 0.5564 0.7500 0.3750; neighbours 2 Ti at 1.97 Å, 2 Mg at 2.03–2.14 Å
O ×8 at 0.3115 0.4343 0.1835; neighbours 2 Ti at 1.93 Å, 2 Mg at 2.07–2.44 Å
Volume 48.6 Å³ per formula unit, formation energy -1537 kJ/mol

MgTm2TiO6
Space group P2_1/c (No. 14), 20 atoms in the conventional cell
Cell: a = 5.227 Å, b = 5.551 Å, c = 9.163 Å, β = 124.35 °
Tm ×4 at 0.7279 0.0692 0.2478; neighbours 9 O at 2.20–3.19 Å
Mg ×2 at 0.5000 0.5000 0.0000; neighbours 6 O at 2.06 Å
Ti ×2 at 0.0000 0.5000 0.5000; neighbours 6 O at 1.94–1.97 Å
O ×4 at 0.8749 0.4538 0.2567; neighbours 1 Ti at 1.95 Å, 1 Mg at 2.06 Å, 3 Tm at 2.20–3.19 Å
O ×4 at 0.7522 0.7971 0.4356; neighbours 1 Ti at 1.97 Å, 1 Mg at 2.06 Å, 3 Tm at 2.24–2.73 Å
O ×4 at 0.6411 0.3128 0.4429; neighbours 1 Ti at 1.94 Å, 1 Mg at 2.07 Å, 3 Tm at 2.24–2.65 Å
Volume 109.8 Å³ per formula unit, formation energy -3508 kJ/mol

Mg14TiVO16
Space group P4/mmm (No. 123), 32 atoms in the conventional cell
Cell: a = 8.433 Å, c = 4.210 Å
Mg ×2 at 0.5000 0.0000 0.0000; neighbours 6 O at 2.05–2.10 Å
Mg ×4 at 0.5000 0.7506 0.5000; neighbours 6 O at 2.10 Å
Mg ×4 at 0.0000 0.7465 0.5000; neighbours 6 O at 2.08–2.14 Å
Mg ×4 at 0.7494 0.7494 0.0000; neighbours 6 O at 2.10 Å
Ti ×1 at 0.0000 0.0000 0.0000; neighbours 6 O at 2.10–2.17 Å
V ×1 at 0.5000 0.5000 0.0000; neighbours 6 O at 2.10–2.14 Å
O ×4 at 0.7535 0.5000 0.0000; neighbours 5 Mg at 2.08–2.10 Å, 1 V at 2.14 Å
O ×4 at 0.7431 0.0000 0.0000; neighbours 5 Mg at 2.05–2.11 Å, 1 Ti at 2.17 Å
O ×4 at 0.7500 0.7500 0.5000; neighbours 6 Mg at 2.10 Å
O ×1 at 0.5000 0.5000 0.5000; neighbours 2 V at 2.10 Å, 4 Mg at 2.11 Å
O ×2 at 0.5000 0.0000 0.5000; neighbours 6 Mg at 2.08–2.10 Å
O ×1 at 0.0000 0.0000 0.5000; neighbours 2 Ti at 2.10 Å, 4 Mg at 2.14 Å
Volume 299.4 Å³ per formula unit, formation energy -9235 kJ/mol

MgTiVO4
Space group P2/m (No. 10), 7 atoms in the conventional cell
Cell: a = 4.979 Å, b = 2.914 Å, c = 5.060 Å, β = 90.09 °
Mg ×1 at 0.0000 0.5000 0.5000; neighbours 6 O at 1.96–2.05 Å
Ti ×1 at 0.5000 0.0000 0.5000; neighbours 6 O at 1.97–2.03 Å
V ×1 at 0.0000 0.5000 0.0000; neighbours 6 O at 2.16–2.24 Å
O ×2 at 0.3337 0.5000 0.2968; neighbours 1 Mg at 1.96 Å, 2 Ti at 1.97 Å, 1 V at 2.24 Å
O ×2 at 0.8326 0.0000 0.2679; neighbours 1 Ti at 2.03 Å, 2 Mg at 2.05 Å, 2 V at 2.16 Å
Volume 73.4 Å³ per formula unit, formation energy -1847 kJ/mol

* * *

## Polymorphs of Mg5Ti (±7 meV/atom)

a) Cm, 128.5 Å³ per formula unit, energy above the lowest 32 meV/atom; a = 11.650 Å, b = 3.035 Å, c = 7.507 Å, β = 104.4 °
   Mg (0.496, 0.500, 0.007): 10 Mg at 3.03–3.23 Å, 2 Ti at 3.05 Å
   Mg (0.166, 0.500, 0.326): 9 Mg at 3.03–3.15 Å, 3 Ti at 3.12 Å
   Mg (0.056, 0.000, 0.611): 10 Mg at 3.03–3.22 Å, 2 Ti at 3.12 Å
   Mg (0.332, 0.000, 0.654): 11 Mg at 3.03–3.23 Å, 1 Ti at 3.04 Å
   Mg (0.227, 0.500, 0.954): 10 Mg at 3.03–3.22 Å, 2 Ti at 3.11 Å
   Ti (0.391, 0.000, 0.282): 2 Ti at 3.03 Å, 10 Mg at 3.04–3.13 Å
b) P-62m, 129.6 Å³ per formula unit, energy above the lowest 87 meV/atom; a = 5.468 Å, c = 5.004 Å
   Mg (0.672, 0.000, 0.500): 2 Ti at 3.08 Å, 10 Mg at 3.10–3.18 Å
   Mg (0.667, 0.333, 0.000): 9 Mg at 3.10–3.16 Å, 3 Ti at 3.16 Å
   Ti (0.000, 0.000, 0.000): 12 Mg at 3.08–3.16 Å
c) R32, 129.6 Å³ per formula unit, energy above the lowest 79 meV/atom; a = 5.380 Å, c = 15.501 Å
   Mg (0.654, 0.000, 0.000): 10 Mg at 3.05–3.23 Å, 2 Ti at 3.13 Å
   Mg (0.000, 0.000, 0.837): 3 Ti at 3.11 Å, 9 Mg at 3.11–3.18 Å
   Ti (0.667, 0.333, 0.833): 12 Mg at 3.11–3.13 Å
d) P-6m2, 128.5 Å³ per formula unit, energy above the lowest 0 meV/atom; a = 3.112 Å, c = 15.316 Å
   Mg (0.000, 0.000, 0.342): 3 Ti at 3.02 Å, 9 Mg at 3.11–3.18 Å
   Mg (0.333, 0.667, 0.170): 12 Mg at 3.11–3.18 Å
   Mg (0.000, 0.000, 0.000): 12 Mg at 3.11–3.17 Å
   Ti (0.333, 0.667, 0.500): 6 Mg at 3.02 Å, 6 Ti at 3.11 Å

* * *

## Polymorphs of MgTi

A) P3m1, 39.1 Å³ per formula unit, relative energy 94 meV/atom
   Mg: 6 Mg at 3.00 Å, 6 Ti at 3.09–3.11 Å
   Mg: 9 Mg at 3.00–3.18 Å, 3 Ti at 3.06 Å
   Mg: 9 Mg at 3.00–3.18 Å, 3 Ti at 3.04 Å
   Ti: 9 Ti at 2.80–3.00 Å, 3 Mg at 3.11 Å
   Ti: 9 Ti at 2.80–3.00 Å, 3 Mg at 3.06 Å
   Ti: 6 Ti at 3.00 Å, 6 Mg at 3.04–3.09 Å
B) P4/nmm, 39.0 Å³ per formula unit, relative energy 0 meV/atom
   Mg: 8 Mg at 2.91–3.23 Å, 4 Ti at 3.16 Å
   Ti: 8 Ti at 2.84–2.91 Å, 4 Mg at 3.16 Å
C) Pm-3m, 37.8 Å³ per formula unit, relative energy 206 meV/atom
   Mg: 8 Ti at 2.91 Å, 6 Mg at 3.36 Å
   Ti: 8 Mg at 2.91 Å, 6 Ti at 3.36 Å
D) Pbcm, 38.9 Å³ per formula unit, relative energy 165 meV/atom
   Mg: 7 Ti at 2.92–3.13 Å, 5 Mg at 2.95–3.21 Å
   Mg: 7 Ti at 2.94–3.13 Å, 5 Mg at 2.95–3.21 Å
   Mg: 8 Mg at 2.98–3.21 Å, 4 Ti at 2.99–3.05 Å
   Ti: 7 Ti at 2.90–3.14 Å, 5 Mg at 2.92–3.02 Å
   Ti: 7 Ti at 2.96–3.14 Å, 5 Mg at 2.98–3.06 Å
   Ti: 8 Mg at 2.94–3.13 Å, 4 Ti at 2.97–3.09 Å

* * *

## Mg14TiA, A = Cr, Mo and W, space group P-6m2 (No. 187) (±0.05 eV per atom)

{"compound": "Mg14TiCr", "a (Å)": "6.307", "c (Å)": "10.035", "volume per formula unit (Å³)": "345.7", "energy of formation (eV per formula unit)": "1.72"}
{"compound": "Mg14TiMo", "a (Å)": "6.267", "c (Å)": "9.909", "volume per formula unit (Å³)": "337.0", "energy of formation (eV per formula unit)": "2.59"}
{"compound": "Mg14TiW", "a (Å)": "6.253", "c (Å)": "9.917", "volume per formula unit (Å³)": "335.8", "energy of formation (eV per formula unit)": "3.30"}